## Lowest-energy products of mixtures of solids, 0 K (calculated, machine-learned potential)

2 P3N5 + Sr3N2 = 3 SrP2N4
Formation energies (kcal/mol): P3N5 -59; Sr3N2 -68; SrP2N4 -158.
ΔE = 3×(-158) − 2×(-59) − 1×(-68) = -288 ± 17 kcal/mol

NaI + Zn: no products of lower energy found

3 SbF5 + 5 Cr = 3 Sb + 5 CrF3
Formation energies (kcal/mol): SbF5 -322.0; Cr 0.0; Sb 0.0; CrF3 -274.4.
ΔE = 3×(0.0) + 5×(-274.4) − 3×(-322.0) − 5×(0.0) ≈ -406 ± 10 kcal/mol

3 MoCl4 + 4 Ce = 3 Mo + 4 CeCl3
Formation energies (kcal/mol): MoCl4 -110.6; Ce 0.0; Mo 0.0; CeCl3 -253.0.
ΔE = 3×(0.0) + 4×(-253.0) − 3×(-110.6) − 4×(0.0) ≈ -680 ± 9 kcal/mol

Pm2O3 + Nb2O5: no products of lower energy found

SrCl2 + La: no products of lower energy found

SrTe + Gd: no products of lower energy found

2 BF3 + 3 Sr = 2 B + 3 SrF2
Formation energies (kcal/mol): BF3 -279; Sr 0; B 0; SrF2 -294.
ΔE = 2×(0) + 3×(-294) − 2×(-279) − 3×(0) = -324 ± 5 kcal/mol

## Bond lengths by coordination number

- P–N: neighbours 4, average length, median 1.63 Å, average length, middle 80% 1.61–1.65 Å, crystals 62, example Cd4P6N12S
- Sb–N: neighbours 4, average length, median 1.99 Å, average length, middle 80% 1.98–2.19 Å, crystals 16, example LiSbN2
- Bi–N: neighbours 4, average length, median 2.12 Å, average length, middle 80% 2.09–2.33 Å, crystals 7, example Ca2BiN3